Crystal structure (computed, machine-learned potential, ±5 kJ/mol per atom)

### Sc4CoSi7
Space group Pmm2 (No. 25), 12 atoms in the conventional cell
Cell: a = 3.619 Å, b = 3.819 Å, c = 14.019 Å
Sc ×1 at 0.5000 0.0000 0.1111; neighbours 10 Si at 2.74–3.00 Å, 6 Sc at 3.49–3.82 Å
Sc ×1 at 0.5000 0.5000 0.5950; neighbours 8 Si at 2.74–2.84 Å, 6 Sc at 3.11–3.82 Å, 2 Co at 3.25 Å
Sc ×1 at 0.0000 0.5000 0.4144; neighbours 6 Si at 2.61–2.77 Å, 4 Co at 2.63 Å, 6 Sc at 3.11–3.82 Å
Sc ×1 at 0.0000 0.0000 0.8985; neighbours 10 Si at 2.71–2.91 Å, 6 Sc at 3.49–3.82 Å
Co ×1 at 0.5000 0.0000 0.4072; neighbours 6 Si at 2.61–2.72 Å, 6 Sc at 2.63–3.25 Å
Si ×1 at 0.5000 0.5000 0.2686; neighbours 4 Si at 2.63 Å, 2 Co at 2.72 Å, 4 Sc at 2.73–2.92 Å
Si ×1 at 0.5000 0.0000 0.7409; neighbours 4 Si at 2.63 Å, 4 Sc at 2.80–2.86 Å
Si ×1 at 0.0000 0.0000 0.2710; neighbours 4 Si at 2.63 Å, 2 Co at 2.63 Å, 4 Sc at 2.77–2.88 Å
Si ×1 at 0.0000 0.5000 0.7508; neighbours 4 Si at 2.63 Å, 4 Sc at 2.82–2.84 Å
Si ×1 at 0.5000 0.5000 0.9459; neighbours 2 Si at 2.37 Å, 6 Sc at 2.71–3.00 Å
Si ×1 at 0.0000 0.5000 0.0554; neighbours 2 Si at 2.37 Å, 6 Sc at 2.74–2.91 Å
Si ×1 at 0.0000 0.0000 0.5412; neighbours 2 Co at 2.61 Å, 6 Sc at 2.61–2.74 Å
Volume 193.8 Å³ per formula unit, formation energy -523 kJ/mol

---

Crystal structure (±0.05 eV per atom)

### Sc5Co6Sn18
Space group I4_1/acd (No. 142), 232 atoms in the conventional cell
Cell: a = 13.267 Å, c = 26.458 Å
Sc ×8; neighbours 12 Sn at 3.23–3.28 Å, 6 Co at 3.39–3.41 Å
Sc ×32; neighbours 3 Co at 2.90 Å, 10 Sn at 2.97–3.19 Å
Co ×32; neighbours 6 Sn at 2.54–2.64 Å, 3 Sc at 2.90–3.41 Å
Co ×16; neighbours 6 Sn at 2.54–2.64 Å, 3 Sc at 2.90–3.39 Å
Sn ×16; neighbours 2 Co at 2.55 Å, 5 Sn at 2.87–3.29 Å, 3 Sc at 3.15–3.28 Å
Sn ×32; neighbours 2 Co at 2.54 Å, 6 Sn at 2.92–3.26 Å, 3 Sc at 3.17–3.23 Å
Sn ×32; neighbours 2 Co at 2.54–2.55 Å, 5 Sn at 2.87–3.29 Å, 3 Sc at 3.14–3.25 Å
Sn ×16; neighbours 2 Co at 2.55 Å, 5 Sn at 2.87–3.26 Å, 3 Sc at 3.16–3.23 Å
Sn ×32; neighbours 3 Co at 2.64 Å, 3 Sc at 3.07 Å, 4 Sn at 3.29–3.46 Å
Sn ×16; neighbours 2 Sc at 2.97 Å, 4 Sn at 3.13–3.46 Å
Volume 582.1 Å³ per formula unit, formation energy -11.41 eV per formula unit